Crystal structure (calculated, machine-learned potential, ±0.05 eV per atom)

Nd3Dy
Space group P6_3/mmc (No. 194), 8 atoms in the conventional cell
Cell: a = 7.227 Å, c = 5.789 Å
Nd ×6 at 0.3355 0.1678 0.7500; neighbours 4 Dy at 3.56–3.61 Å, 8 Nd at 3.58–3.64 Å
Dy ×2 at 0.6667 0.3333 0.2500; neighbours 12 Nd at 3.56–3.61 Å
Volume 130.9 Å³ per formula unit, formation energy 0.06 eV per formula unit